## Relaxed crystal structures (calculated, ±0.03 eV/atom)

### NaCuO2
Space group C2/m (No. 12), 8 atoms in the conventional cell
Cell: a = 6.341 Å, b = 2.734 Å, c = 6.092 Å, β = 121.21 °
Na ×2 at 0.0000 0.5000 0.5000
Cu ×2 at 0.5000 0.5000 0.0000
O ×4 at 0.8362 0.5000 0.7745
Volume 45.2 Å³ per formula unit, formation energy -1.167 eV/atom

---

### NaCuO2
Space group Cmcm (No. 63), 16 atoms in the conventional cell
Cell: a = 3.577 Å, b = 10.848 Å, c = 5.326 Å
Na ×4 at 0.5000 0.7876 0.2500
Cu ×4 at 0.5000 0.5030 0.2500
O ×8 at 0.0000 0.8860 0.4939
Volume 51.7 Å³ per formula unit, formation energy -1.151 eV/atom

---

### Na9Cu2O7
Space group Pca2_1 (No. 29), 72 atoms in the conventional cell
Cell: a = 9.360 Å, b = 9.718 Å, c = 10.210 Å
Na ×4 at 0.5130 0.2401 0.1383
Na ×4 at 0.5220 0.6577 0.8842
Na ×4 at 0.5743 0.1660 0.8624
Na ×4 at 0.5700 0.5449 0.1473
Na ×4 at 0.5938 0.0145 0.5939
Na ×4 at 0.6505 0.0482 0.2980
Na ×4 at 0.6592 0.6071 0.4832
Na ×4 at 0.7166 0.2706 0.5485
Na ×4 at 0.7207 0.7854 0.2266
Cu ×4 at 0.6535 0.8931 0.9734
Cu ×4 at 0.6913 0.4300 0.8042
O ×4 at 0.5321 0.7772 0.0828
O ×4 at 0.5882 0.4231 0.9622
O ×4 at 0.6018 0.9261 0.7986
O ×4 at 0.6567 0.8374 0.4419
O ×4 at 0.6522 0.5833 0.7041
O ×4 at 0.6564 0.0598 0.0659
O ×4 at 0.6951 0.2781 0.3020
Volume 232.2 Å³ per formula unit, formation energy -1.277 eV/atom

---

### Na2CuO2
Space group I4/mmm (No. 139), 10 atoms in the conventional cell
Cell: a = 4.020 Å, c = 8.538 Å
Na ×4 at 0.0000 0.5000 0.2500
Cu ×2 at 0.0000 0.0000 0.0000
O ×4 at 0.0000 0.5000 0.0000
Volume 69.0 Å³ per formula unit, formation energy -0.601 eV/atom
Same arrangement of atoms: Ag2CuO2, CuHg2N2